Relaxed crystal structures (computed, ±3 kJ/mol per atom)

K4Sb2N3O9F7
Space group Pbcn (No. 60), 100 atoms in the conventional cell
Cell: a = 8.451 Å, b = 8.916 Å, c = 19.558 Å
K ×8 at 0.1752 0.6625 0.4965; neighbours 5 F at 2.70–2.83 Å, 5 O at 2.78–3.02 Å
K ×8 at 0.3129 0.1685 0.1777; neighbours 4 F at 2.64–2.88 Å, 5 O at 2.74–3.00 Å
Sb ×8 at 0.8813 0.3799 0.1535; neighbours 4 F at 1.93–2.26 Å
N ×8 at 0.9707 0.9853 0.4178; neighbours 3 O at 1.25 Å
N ×4 at 0.5000 0.5126 0.2500; neighbours 3 O at 1.25 Å
O ×8 at 0.5350 0.6539 0.9245; neighbours 1 N at 1.25 Å, 3 K at 2.80–2.90 Å
O ×8 at 0.8779 0.9436 0.2670; neighbours 1 N at 1.25 Å, 2 K at 2.74–2.79 Å
O ×8 at 0.5910 0.5461 0.1075; neighbours 1 N at 1.25 Å, 1 K at 3.02 Å
O ×4 at 0.5000 0.6534 0.2500; neighbours 1 N at 1.26 Å, 2 K at 3.00 Å
O ×8 at 0.8559 0.0638 0.4364; neighbours 1 N at 1.25 Å, 3 K at 2.78–2.85 Å
F ×8 at 0.3949 0.0945 0.3585; neighbours 1 Sb at 1.93 Å, 2 K at 2.65–2.83 Å
F ×8 at 0.8723 0.3766 0.0519; neighbours 1 Sb at 1.99 Å, 3 K at 2.70–2.80 Å
F ×4 at 0.5000 0.0375 0.7500; neighbours 2 Sb at 2.26 Å, 2 K at 2.81 Å
F ×8 at 0.8943 0.6310 0.8657; neighbours 1 Sb at 1.94 Å, 3 K at 2.64–2.88 Å
Volume 368.4 Å³ per formula unit, formation energy −4049 kJ/mol

K2CuVSe4
Space group Fddd (No. 70), 64 atoms in the conventional cell, origin choice 2
Cell: a = 5.604 Å, b = 13.156 Å, c = 23.111 Å
K ×16 at 0.8750 0.3750 0.0557; neighbours 8 Se at 3.34–3.52 Å
V ×8 at 0.8750 0.8750 0.3750; neighbours 4 Se at 2.30 Å
Cu ×8 at 0.8750 0.8750 0.8750; neighbours 4 Se at 2.41 Å
Se ×32 at 0.3580 0.5230 0.0674; neighbours 1 V at 2.30 Å, 1 Cu at 2.41 Å, 4 K at 3.34–3.52 Å
Volume 213.0 Å³ per formula unit, formation energy −770 kJ/mol

SnPS3
Space group P-1 (No. 2), 10 atoms in the conventional cell
Cell: a = 6.060 Å, b = 6.609 Å, c = 6.714 Å, α = 62.82 °, β = 88.69 °, γ = 74.33 °
Sn ×2 at 0.3692 0.3701 0.8734; neighbours 6 S at 2.67–3.23 Å
P ×2 at 0.0048 0.9499 0.1817; neighbours 3 S at 1.99–2.08 Å, 1 P at 2.21 Å
S ×2 at 0.0922 0.1982 0.2250; neighbours 1 P at 1.99 Å, 2 Sn at 2.84–3.23 Å
S ×2 at 0.6644 0.9613 0.2373; neighbours 1 P at 2.08 Å, 2 Sn at 2.67–2.83 Å
S ×2 at 0.2158 0.6158 0.3430; neighbours 1 P at 2.01 Å, 2 Sn at 2.88–3.20 Å
Volume 114.4 Å³ per formula unit, formation energy −186 kJ/mol